Relaxed crystal structures (computed, from a machine-learned potential, ±0.05 eV per atom)

KGe
Space group Fm-3m (No. 225), 8 atoms in the conventional cell
Cell: a = 6.850 Å
K ×4 at 0.0000 0.0000 0.0000; neighbours 6 Ge at 3.43 Å, 12 K at 4.84 Å
Ge ×4 at 0.0000 0.0000 0.5000; neighbours 6 K at 3.43 Å
Volume 80.4 Å³ per formula unit, formation energy 1.62 eV per formula unit

PdCrO2
Space group R-3m (No. 166), 12 atoms in the conventional cell
Cell: a = 2.917 Å, c = 18.002 Å
Cr ×3 at 0.6667 0.3333 0.8333; neighbours 6 O at 1.96 Å
Pd ×3 at 0.3333 0.6667 0.6667; neighbours 2 O at 1.99 Å
O ×6 at 0.0000 0.0000 0.8893; neighbours 3 Cr at 1.96 Å, 1 Pd at 1.99 Å
Volume 44.2 Å³ per formula unit, formation energy -6.50 eV per formula unit

Relaxed crystal structures (±5 kJ/mol per atom)

### MgZn4Se8O20
Space group P1 (No. 1), 33 atoms in the conventional cell
Cell: a = 6.144 Å, b = 6.749 Å, c = 10.724 Å, α = 86.45 °, β = 85.78 °, γ = 87.86 °
Mg ×1; neighbours 5 O at 1.96–2.27 Å
Zn ×1; neighbours 5 O at 1.98–2.18 Å
Zn ×1; neighbours 6 O at 2.06–2.17 Å
Zn ×1; neighbours 5 O at 2.02–2.09 Å
Zn ×1; neighbours 6 O at 2.03–2.18 Å
Se ×1; neighbours 2 O at 1.78–1.86 Å
Se ×1; neighbours 3 O at 1.69–1.72 Å
Se ×1; neighbours 3 O at 1.69–1.72 Å
Se ×1; neighbours 3 O at 1.64–1.85 Å
Se ×1; neighbours 3 O at 1.66–1.82 Å
Se ×1; neighbours 3 O at 1.67–1.81 Å
Se ×1; neighbours 3 O at 1.67–1.82 Å
Se ×1; neighbours 3 O at 1.65–1.78 Å
O ×1; neighbours 1 Se at 1.69 Å, 1 Mg at 2.27 Å
O ×1; neighbours 2 Se at 1.78–1.85 Å
O ×1; neighbours 2 Se at 1.81–1.82 Å
O ×1; neighbours 2 Se at 1.78–1.82 Å
O ×1; neighbours 1 Se at 1.70 Å, 1 Mg at 1.96 Å, 1 Zn at 2.17 Å
O ×1; neighbours 1 Se at 1.72 Å, 1 Mg at 2.00 Å, 1 Zn at 2.18 Å
O ×1; neighbours 1 Se at 1.71 Å, 1 Mg at 2.07 Å
O ×1; neighbours 1 Se at 1.64 Å, 1 Zn at 2.15 Å
O ×1; neighbours 1 Se at 1.66 Å, 1 Zn at 2.16 Å
O ×1; neighbours 1 Se at 1.67 Å, 1 Zn at 2.09 Å
O ×1; neighbours 1 Se at 1.67 Å, 1 Zn at 2.02 Å
O ×1; neighbours 1 Se at 1.65 Å, 1 Zn at 2.12 Å
O ×1; neighbours 1 Se at 1.67 Å, 2 Zn at 2.08–2.16 Å
O ×1; neighbours 1 Se at 1.73 Å, 2 Zn at 2.01–2.06 Å
O ×1; neighbours 1 Se at 1.70 Å, 2 Zn at 2.05–2.11 Å
O ×1; neighbours 1 Se at 1.68 Å, 2 Zn at 2.15–2.18 Å
O ×1; neighbours 1 Se at 1.72 Å, 2 Zn at 2.03–2.09 Å
O ×1; neighbours 1 Se at 1.68 Å, 1 Zn at 1.98 Å
O ×1; neighbours 1 Se at 1.86 Å, 1 Mg at 2.03 Å, 2 Zn at 2.04–2.13 Å
O ×1; neighbours 1 Se at 1.69 Å, 2 Zn at 2.05 Å
Volume 442.4 Å³ per formula unit, formation energy −3775 kJ/mol

### SrTaNO2
Space group P4mm (No. 99), 5 atoms in the conventional cell
Cell: a = 3.966 Å, c = 4.237 Å
Sr ×1; neighbours 8 O at 2.69–3.13 Å, 4 N at 2.82 Å
Ta ×1; neighbours 2 N at 1.85–2.38 Å, 4 O at 2.00 Å
N ×1; neighbours 2 Ta at 1.85–2.38 Å, 4 Sr at 2.82 Å
O ×2; neighbours 2 Ta at 2.00 Å, 4 Sr at 2.69–3.13 Å
Volume 66.6 Å³ per formula unit, formation energy −1257 kJ/mol

### Pm2PtSi
Space group Fm-3m (No. 225), 16 atoms in the conventional cell
Cell: a = 7.123 Å
Pm ×8; neighbours 4 Pt at 3.08 Å, 4 Si at 3.08 Å, 6 Pm at 3.56 Å
Si ×4; neighbours 8 Pm at 3.08 Å
Pt ×4; neighbours 8 Pm at 3.08 Å
Volume 90.4 Å³ per formula unit, formation energy −300 kJ/mol